## Polymorphs of MgYb2 (calculated, machine-learned potential, ±7 meV/atom)

1) C2/m, 100.8 Å³ per formula unit, energy above the lowest 14 meV/atom
   Yb: 2 Mg at 3.44 Å, 10 Yb at 3.72–3.88 Å
   Yb: 5 Mg at 3.46–3.67 Å, 8 Yb at 3.75–3.88 Å
   Mg: 2 Mg at 3.08 Å, 7 Yb at 3.44–3.67 Å

2) Cmcm, 99.5 Å³ per formula unit, energy above the lowest 9 meV/atom
   Yb: 6 Mg at 3.38–3.49 Å, 8 Yb at 3.78–4.29 Å
   Yb: 2 Mg at 3.40 Å, 10 Yb at 3.60–3.87 Å
   Mg: 8 Yb at 3.38–3.49 Å

3) I4/mmm, 100.4 Å³ per formula unit, energy above the lowest 0 meV/atom
   Yb: 4 Mg at 3.40 Å, 9 Yb at 3.83–4.02 Å
   Mg: 8 Yb at 3.40 Å